Crystal structures (calculated, ±3 kJ/mol per atom)

Li4Cr5NbO12
Space group C2/m (No. 12), 44 atoms in the conventional cell
Cell: a = 5.102 Å, b = 8.846 Å, c = 10.259 Å, β = 97.68 °
Li ×8 at 0.2790 0.8307 0.2903; neighbours 4 O at 1.93–2.01 Å
Nb ×2 at 0.5000 0.5000 0.0000; neighbours 6 O at 1.96–1.99 Å
Cr ×4 at 0.0000 0.8374 0.5000; neighbours 6 O at 1.98–2.02 Å
Cr ×4 at 0.5000 0.8346 0.0000; neighbours 6 O at 1.96–2.00 Å
Cr ×2 at 0.5000 0.0000 0.5000; neighbours 6 O at 1.96–2.02 Å
O ×4 at 0.1492 0.0000 0.3948; neighbours 3 Cr at 1.96–2.01 Å, 2 Li at 2.01 Å
O ×4 at 0.8057 0.5000 0.9024; neighbours 1 Nb at 1.96 Å, 2 Cr at 1.96 Å
O ×8 at 0.3059 0.6669 0.8985; neighbours 1 Li at 1.93 Å, 2 Cr at 1.99 Å, 1 Nb at 1.99 Å
O ×8 at 0.3666 0.8278 0.6031; neighbours 3 Cr at 1.98–2.02 Å, 2 Li at 1.98 Å
Volume 229.4 Å³ per formula unit, formation energy -5073 kJ/mol

---

Li9Cr6Nb10P24O96
Space group P1 (No. 1), 145 atoms in the conventional cell
Cell: a = 8.613 Å, b = 8.666 Å, c = 24.100 Å, α = 90.02 °, β = 90.01 °, γ = 90.02 °
Li: neighbours 4 to 5 O at 1.91–2.47 Å
Nb: neighbours 6 O at 1.87–2.14 Å
Cr: neighbours 6 O at 1.91–2.01 Å
P: neighbours 4 O at 1.49–1.59 Å
O: neighbours 1 P at 1.49–1.59 Å, 0 to 1 Cr at 1.91–2.01 Å, 0 to 1 Li at 1.91–2.47 Å, 0 to 1 Nb at 1.87–2.14 Å
Volume 1798.8 Å³ per formula unit, formation energy -36393 kJ/mol

---

Li6Cr3NbP6O24
Space group P1 (No. 1), 40 atoms in the conventional cell
Cell: a = 8.236 Å, b = 8.242 Å, c = 8.277 Å, α = 63.21 °, β = 63.97 °, γ = 63.41 °
Li ×1 at 0.9712 0.0468 0.9027; neighbours 4 O at 1.98–2.40 Å
Li ×1 at 0.7944 0.7338 0.3686; neighbours 5 O at 1.94–2.41 Å
Li ×1 at 0.5126 0.4072 0.5455; neighbours 4 O at 1.99–2.30 Å
Li ×1 at 0.1749 0.3081 0.6386; neighbours 5 O at 1.91–2.46 Å
Li ×1 at 0.2898 0.5912 0.8786; neighbours 5 O at 1.94–2.18 Å
Li ×1 at 0.1258 0.9274 0.2699; neighbours 4 O at 1.90–2.31 Å
Nb ×1 at 0.4447 0.8745 0.8717; neighbours 7 O at 1.94–2.34 Å
Cr ×1 at 0.5640 0.1350 0.1297; neighbours 6 O at 1.91–2.08 Å
Cr ×1 at 0.9408 0.3617 0.3647; neighbours 6 O at 1.92–2.02 Å
Cr ×1 at 0.0053 0.7013 0.6561; neighbours 4 O at 1.98–2.07 Å
P ×1 at 0.7203 0.0735 0.4453; neighbours 4 O at 1.51–1.55 Å
P ×1 at 0.7379 0.4565 0.7559; neighbours 4 O at 1.52–1.55 Å
P ×1 at 0.8149 0.7274 0.0398; neighbours 4 O at 1.51–1.55 Å
P ×1 at 0.2439 0.2268 0.9685; neighbours 4 O at 1.51–1.57 Å
P ×1 at 0.2674 0.5249 0.2508; neighbours 4 O at 1.51–1.57 Å
P ×1 at 0.2555 0.9774 0.5304; neighbours 4 O at 1.52–1.55 Å
O ×1 at 0.1136 0.1797 0.5289; neighbours 1 P at 1.55 Å, 1 Li at 1.99 Å, 1 Cr at 2.02 Å
O ×1 at 0.0959 0.2484 0.1545; neighbours 1 P at 1.51 Å, 1 Cr at 1.99 Å, 1 Li at 2.31 Å
O ×1 at 0.6912 0.1710 0.2508; neighbours 1 P at 1.51 Å, 1 Cr at 1.91 Å
O ×1 at 0.0548 0.5557 0.2975; neighbours 1 P at 1.54 Å, 1 Cr at 1.96 Å, 1 Li at 1.99 Å
O ×1 at 0.7882 0.1948 0.4808; neighbours 1 P at 1.52 Å, 1 Cr at 1.92 Å, 1 Li at 2.17 Å
O ×1 at 0.5373 0.0583 0.6108; neighbours 1 P at 1.54 Å, 1 Nb at 2.04 Å
O ×1 at 0.7288 0.2543 0.8818; neighbours 1 P at 1.53 Å, 1 Li at 1.98 Å, 1 Cr at 1.99 Å
O ×1 at 0.7398 0.4883 0.5562; neighbours 1 P at 1.55 Å, 1 Cr at 2.00 Å, 2 Li at 2.02–2.30 Å
O ×1 at 0.7707 0.5614 0.2139; neighbours 1 P at 1.51 Å, 1 Cr at 1.96 Å, 1 Li at 2.41 Å
O ×1 at 0.4306 0.0732 0.0117; neighbours 1 P at 1.56 Å, 1 Cr at 2.08 Å, 1 Nb at 2.34 Å
O ×1 at 0.1891 0.1141 0.8993; neighbours 1 P at 1.57 Å, 2 Li at 2.04–2.09 Å, 1 Nb at 2.16 Å
O ×1 at 0.3743 0.3889 0.1325; neighbours 1 P at 1.53 Å, 1 Cr at 1.98 Å, 1 Li at 2.18 Å
O ×1 at 0.5607 0.6096 0.8250; neighbours 1 P at 1.52 Å, 1 Nb at 2.10 Å, 1 Li at 2.14 Å
O ×1 at 0.7782 0.8958 0.1007; neighbours 1 P at 1.55 Å, 1 Cr at 2.00 Å, 2 Li at 2.04–2.10 Å
O ×1 at 0.6875 0.7845 0.9179; neighbours 1 P at 1.55 Å, 1 Nb at 1.94 Å
O ×1 at 0.2897 0.3984 0.8050; neighbours 1 P at 1.51 Å, 3 Li at 1.94–2.46 Å
O ×1 at 0.3204 0.4627 0.4274; neighbours 1 P at 1.51 Å, 2 Li at 1.91–1.99 Å
O ×1 at 0.2875 0.7302 0.1274; neighbours 1 P at 1.57 Å, 1 Li at 2.05 Å, 1 Nb at 2.07 Å
O ×1 at 0.4449 0.9808 0.3792; neighbours 1 P at 1.52 Å, 1 Cr at 1.95 Å
O ×1 at 0.1726 0.8646 0.5002; neighbours 1 P at 1.52 Å, 1 Li at 1.90 Å, 1 Cr at 1.98 Å
O ×1 at 0.9203 0.4747 0.7424; neighbours 1 P at 1.53 Å, 1 Li at 1.98 Å, 1 Cr at 2.00 Å
O ×1 at 0.2772 0.8786 0.7329; neighbours 1 P at 1.55 Å, 2 Li at 2.10–2.40 Å, 1 Nb at 2.13 Å
O ×1 at 0.0156 0.6862 0.9078; neighbours 1 P at 1.51 Å, 1 Li at 1.97 Å, 1 Cr at 2.07 Å
O ×1 at 0.8677 0.8723 0.4495; neighbours 1 P at 1.55 Å, 2 Li at 1.94–2.10 Å, 1 Cr at 2.07 Å
Volume 428.3 Å³ per formula unit, formation energy -9818 kJ/mol

---

Li4Cr2NbV3P6O24
Space group P1 (No. 1), 40 atoms in the conventional cell
Cell: a = 8.395 Å, b = 8.452 Å, c = 8.486 Å, α = 60.19 °, β = 61.63 °, γ = 88.56 °
Li ×1 at 0.6306 0.7449 0.5019; neighbours 5 O at 1.99–2.31 Å
Li ×1 at 0.3941 0.1745 0.5428; neighbours 4 O at 1.95–2.12 Å
Li ×1 at 0.1066 0.2813 0.1374; neighbours 4 O at 1.93–2.07 Å
Li ×1 at 0.6953 0.1329 0.9207; neighbours 4 O at 1.93–2.23 Å
Nb ×1 at 0.1276 0.4521 0.6777; neighbours 7 O at 1.94–2.29 Å
V ×1 at 0.6323 0.9280 0.7098; neighbours 6 O at 2.06–2.23 Å
V ×1 at 0.8721 0.5539 0.3016; neighbours 6 O at 2.07–2.28 Å
V ×1 at 0.3444 0.0730 0.2878; neighbours 6 O at 2.07–2.31 Å
Cr ×1 at 0.0082 0.9767 0.0037; neighbours 5 O at 2.01–2.45 Å
Cr ×1 at 0.5149 0.5015 0.9909; neighbours 6 O at 2.03–2.56 Å
P ×1 at 0.5418 0.7246 0.2008; neighbours 4 O at 1.52–1.54 Å
P ×1 at 0.2405 0.7465 0.7976; neighbours 4 O at 1.52–1.56 Å
P ×1 at 0.9711 0.8137 0.4499; neighbours 4 O at 1.51–1.55 Å
P ×1 at 0.0382 0.2314 0.5440; neighbours 4 O at 1.51–1.59 Å
P ×1 at 0.7516 0.2233 0.2129; neighbours 4 O at 1.51–1.60 Å
P ×1 at 0.4647 0.2974 0.7715; neighbours 4 O at 1.50–1.57 Å
O ×1 at 0.2905 0.9363 0.5962; neighbours 1 P at 1.52 Å, 1 Li at 1.95 Å, 1 V at 2.07 Å
O ×1 at 0.0885 0.0168 0.3078; neighbours 1 P at 1.51 Å, 1 Li at 1.93 Å, 1 V at 2.12 Å
O ×1 at 0.5090 0.9080 0.1892; neighbours 1 P at 1.53 Å, 1 Li at 1.93 Å, 1 V at 2.13 Å
O ×1 at 0.7409 0.7253 0.1532; neighbours 1 P at 1.52 Å, 1 V at 2.08 Å, 1 Cr at 2.45 Å
O ×1 at 0.3929 0.5454 0.4179; neighbours 1 P at 1.54 Å, 1 Nb at 2.03 Å
O ×1 at 0.5243 0.7171 0.0318; neighbours 1 P at 1.54 Å, 1 Cr at 2.03 Å, 1 V at 2.09 Å
O ×1 at 0.1205 0.7599 0.9927; neighbours 1 P at 1.54 Å, 1 Cr at 2.06 Å, 1 V at 2.17 Å
O ×1 at 0.4245 0.6999 0.7892; neighbours 1 P at 1.56 Å, 1 Li at 2.05 Å, 1 Cr at 2.15 Å, 1 V at 2.23 Å
O ×1 at 0.9866 0.4149 0.5199; neighbours 1 P at 1.54 Å, 1 V at 2.28 Å, 1 Nb at 2.29 Å
O ×1 at 0.7890 0.7467 0.6616; neighbours 1 P at 1.52 Å, 1 V at 2.06 Å, 1 Li at 2.31 Å, 1 Cr at 2.40 Å
O ×1 at 0.1286 0.1903 0.6837; neighbours 1 P at 1.59 Å, 1 Li at 2.01 Å, 1 Cr at 2.07 Å, 1 Nb at 2.19 Å
O ×1 at 0.8629 0.3447 0.2307; neighbours 1 P at 1.51 Å, 1 Li at 1.98 Å, 1 V at 2.15 Å
O ×1 at 0.1314 0.5850 0.8248; neighbours 1 P at 1.52 Å, 1 Nb at 2.06 Å
O ×1 at 0.9144 0.7857 0.3149; neighbours 1 P at 1.55 Å, 1 Cr at 2.01 Å, 1 Li at 2.05 Å, 1 V at 2.07 Å
O ×1 at 0.1949 0.2750 0.3267; neighbours 1 P at 1.52 Å, 1 Li at 2.04 Å, 1 V at 2.16 Å, 1 Cr at 2.56 Å
O ×1 at 0.0997 0.6947 0.5023; neighbours 1 P at 1.53 Å, 1 Nb at 1.94 Å
O ×1 at 0.5767 0.2877 0.2114; neighbours 1 P at 1.56 Å, 1 Li at 2.12 Å, 1 Cr at 2.13 Å, 1 V at 2.31 Å
O ×1 at 0.8787 0.2271 0.9983; neighbours 1 P at 1.60 Å, 1 Li at 2.23 Å, 1 Nb at 2.24 Å, 1 Cr at 2.34 Å
O ×1 at 0.4895 0.2706 0.9543; neighbours 1 P at 1.57 Å, 1 Li at 2.04 Å, 1 V at 2.10 Å, 1 Cr at 2.15 Å
O ×1 at 0.6112 0.4801 0.5749; neighbours 1 P at 1.50 Å, 1 Li at 1.99 Å, 1 V at 2.09 Å
O ×1 at 0.2584 0.3052 0.8461; neighbours 1 P at 1.55 Å, 1 Li at 2.07 Å, 1 Nb at 2.11 Å
O ×1 at 0.4857 0.1327 0.7422; neighbours 1 P at 1.52 Å, 1 Li at 2.05 Å, 1 V at 2.15 Å
O ×1 at 0.8595 0.0752 0.6789; neighbours 1 P at 1.51 Å, 1 V at 2.14 Å, 1 Li at 2.15 Å
O ×1 at 0.6846 0.0198 0.4005; neighbours 1 P at 1.51 Å, 1 Li at 2.01 Å, 1 V at 2.14 Å
Volume 441.8 Å³ per formula unit, formation energy -9485 kJ/mol

---

Li4CrNbTe2O12
Space group P1 (No. 1), 20 atoms in the conventional cell
Cell: a = 5.048 Å, b = 5.337 Å, c = 7.351 Å, α = 94.30 °, β = 90.07 °, γ = 90.02 °
Li ×1 at 0.0018 0.4269 0.2684; neighbours 6 O at 1.90–2.45 Å
Li ×1 at 0.4968 0.9443 0.7977; neighbours 6 O at 1.91–2.42 Å
Li ×1 at 0.9974 0.4004 0.8065; neighbours 6 O at 1.96–2.18 Å
Li ×1 at 0.5021 0.0540 0.2145; neighbours 6 O at 1.89–2.43 Å
Nb ×1 at 0.5004 0.5011 0.5083; neighbours 6 O at 1.92–2.00 Å
Cr ×1 at 0.0011 0.9885 0.0004; neighbours 6 O at 1.96–2.03 Å
Te ×1 at 0.0000 0.9933 0.4990; neighbours 6 O at 1.88–1.95 Å
Te ×1 at 0.5037 0.5025 0.0046; neighbours 6 O at 1.89–1.96 Å
O ×1 at 0.3023 0.1891 0.4315; neighbours 1 Te at 1.94 Å, 2 Li at 1.98–2.36 Å, 1 Nb at 1.99 Å
O ×1 at 0.1253 0.0137 0.7406; neighbours 1 Te at 1.88 Å, 2 Li at 1.96–2.18 Å, 1 Cr at 2.02 Å
O ×1 at 0.3287 0.8126 0.0542; neighbours 1 Te at 1.89 Å, 2 Li at 1.89–2.23 Å, 1 Cr at 1.96 Å
O ×1 at 0.1779 0.6861 0.4337; neighbours 1 Te at 1.90 Å, 1 Li at 1.98 Å, 1 Nb at 2.00 Å
O ×1 at 0.8024 0.6821 0.9293; neighbours 1 Te at 1.89 Å, 1 Cr at 1.96 Å, 2 Li at 1.96–2.34 Å
O ×1 at 0.3710 0.5071 0.7535; neighbours 1 Nb at 1.92 Å, 1 Te at 1.96 Å, 2 Li at 2.02–2.42 Å
O ×1 at 0.6256 0.4942 0.2506; neighbours 1 Te at 1.91 Å, 2 Li at 1.94–2.43 Å, 1 Nb at 2.00 Å
O ×1 at 0.1980 0.3160 0.0579; neighbours 1 Te at 1.89 Å, 3 Li at 1.90–2.42 Å, 1 Cr at 2.03 Å
O ×1 at 0.8178 0.3114 0.5595; neighbours 1 Nb at 1.95 Å, 1 Te at 1.95 Å, 2 Li at 2.05–2.45 Å
O ×1 at 0.6885 0.1991 0.9382; neighbours 1 Te at 1.90 Å, 3 Li at 1.91–2.42 Å, 1 Cr at 2.01 Å
O ×1 at 0.8749 0.0141 0.2586; neighbours 1 Te at 1.89 Å, 2 Li at 1.92–2.29 Å, 1 Cr at 2.00 Å
O ×1 at 0.6841 0.8212 0.5643; neighbours 1 Te at 1.92 Å, 1 Nb at 1.96 Å, 1 Li at 2.03 Å
Volume 197.5 Å³ per formula unit, formation energy -3893 kJ/mol

---

Li4Cr2Ti3Nb3O16
Space group Cm (No. 8), 56 atoms in the conventional cell
Cell: a = 10.282 Å, b = 5.872 Å, c = 9.651 Å, β = 90.27 °
Li ×2 at 0.8322 0.5000 0.8990; neighbours 4 O at 1.92–1.96 Å
Li ×2 at 0.9936 0.0000 0.9919; neighbours 4 O at 1.74–2.02 Å
Li ×2 at 0.9943 0.0000 0.4955; neighbours 4 O at 1.76–2.01 Å
Li ×2 at 0.6661 0.0000 0.3885; neighbours 4 O at 1.89–2.01 Å
Ti ×4 at 0.9136 0.7462 0.2154; neighbours 6 O at 1.97–2.08 Å, 1 Nb at 2.88 Å, 1 Ti at 2.89 Å
Ti ×2 at 0.8312 0.0000 0.7167; neighbours 6 O at 1.94–2.05 Å, 2 Nb at 2.85 Å
Nb ×2 at 0.6713 0.5000 0.2114; neighbours 6 O at 2.01–2.03 Å, 2 Ti at 2.88 Å
Nb ×4 at 0.5853 0.2233 0.7102; neighbours 6 O at 2.02–2.13 Å, 1 Nb at 2.62 Å, 1 Ti at 2.85 Å
Cr ×2 at 0.8295 0.5000 0.4849; neighbours 6 O at 2.01–2.08 Å
Cr ×2 at 0.6677 0.0000 0.9868; neighbours 6 O at 1.99–2.06 Å
O ×4 at 0.9169 0.7477 0.6019; neighbours 1 Li at 1.97 Å, 1 Nb at 2.02 Å, 1 Cr at 2.05 Å, 1 Ti at 2.05 Å
O ×2 at 0.9764 0.5000 0.3381; neighbours 2 Ti at 1.98 Å, 1 Li at 2.01 Å, 1 Cr at 2.08 Å
O ×2 at 0.8365 0.5000 0.1006; neighbours 1 Li at 1.95 Å, 2 Ti at 1.98 Å, 1 Nb at 2.01 Å
O ×2 at 0.9992 0.0000 0.3137; neighbours 1 Li at 1.76 Å, 2 Ti at 1.97 Å, 1 Nb at 2.03 Å
O ×2 at 0.9975 0.0000 0.8116; neighbours 1 Li at 1.74 Å, 1 Ti at 1.94 Å, 2 Nb at 2.10 Å
O ×4 at 0.7587 0.7200 0.3433; neighbours 1 Li at 1.95 Å, 1 Cr at 2.01 Å, 1 Nb at 2.02 Å, 1 Ti at 2.03 Å
O ×2 at 0.8365 0.0000 0.1033; neighbours 1 Li at 1.94 Å, 2 Ti at 2.00 Å, 1 Cr at 2.06 Å
O ×2 at 0.6653 0.5000 0.5964; neighbours 1 Li at 2.01 Å, 1 Cr at 2.01 Å, 2 Nb at 2.13 Å
O ×4 at 0.7408 0.2213 0.8426; neighbours 1 Li at 1.96 Å, 1 Ti at 2.01 Å, 1 Nb at 2.04 Å, 1 Cr at 2.05 Å
O ×2 at 0.6865 0.0000 0.5827; neighbours 1 Li at 1.89 Å, 1 Ti at 1.97 Å, 2 Nb at 2.08 Å
O ×4 at 0.5849 0.2529 0.1009; neighbours 1 Nb at 2.01 Å, 1 Li at 2.02 Å, 1 Cr at 2.04 Å, 1 Ti at 2.08 Å
O ×2 at 0.5148 0.0000 0.8588; neighbours 1 Li at 1.92 Å, 1 Cr at 1.99 Å, 2 Nb at 2.08 Å
Volume 291.4 Å³ per formula unit, formation energy -7245 kJ/mol

---

Li4Cr3Ti3Nb2O16
Space group Cm (No. 8), 56 atoms in the conventional cell
Cell: a = 10.140 Å, b = 5.876 Å, c = 9.592 Å, β = 90.08 °
Li ×2 at 0.1661 0.5000 0.8978; neighbours 4 O at 1.96 Å
Li ×2 at 0.4983 0.5000 0.9926; neighbours 4 O at 1.75–1.96 Å
Li ×2 at 0.4965 0.5000 0.4922; neighbours 4 O at 1.78–1.96 Å
Li ×2 at 0.8343 0.5000 0.4032; neighbours 4 O at 1.96 Å
Ti ×2 at 0.6669 0.5000 0.7151; neighbours 6 O at 1.93–1.99 Å
Ti ×4 at 0.0881 0.2580 0.2180; neighbours 6 O at 1.96–2.11 Å, 1 Ti at 2.84 Å
Nb ×2 at 0.1710 0.5000 0.4905; neighbours 6 O at 1.96–2.11 Å
Nb ×2 at 0.8350 0.5000 0.9903; neighbours 6 O at 1.95–2.09 Å
Cr ×2 at 0.3298 0.5000 0.2114; neighbours 6 O at 1.94–2.05 Å
Cr ×4 at 0.9149 0.2551 0.7152; neighbours 6 O at 1.95–2.03 Å
O ×4 at 0.0817 0.2417 0.6012; neighbours 1 Li at 1.96 Å, 1 Ti at 1.99 Å, 1 Cr at 2.02 Å, 1 Nb at 2.06 Å
O ×2 at 0.0195 0.5000 0.3457; neighbours 1 Li at 1.96 Å, 2 Ti at 2.00 Å, 1 Nb at 2.07 Å
O ×2 at 0.1668 0.5000 0.1021; neighbours 1 Cr at 1.96 Å, 1 Li at 1.96 Å, 2 Ti at 1.97 Å
O ×2 at 0.4988 0.5000 0.3065; neighbours 1 Li at 1.78 Å, 1 Cr at 1.94 Å, 2 Ti at 1.96 Å
O ×2 at 0.4993 0.5000 0.8105; neighbours 1 Li at 1.75 Å, 1 Ti at 1.93 Å, 2 Cr at 1.95 Å
O ×4 at 0.2448 0.2769 0.3373; neighbours 1 Ti at 1.96 Å, 1 Li at 1.97 Å, 1 Cr at 1.98 Å, 1 Nb at 2.11 Å
O ×2 at 0.6669 0.5000 0.0920; neighbours 1 Li at 1.96 Å, 1 Nb at 1.97 Å, 2 Ti at 2.10 Å
O ×2 at 0.3351 0.5000 0.5995; neighbours 1 Li at 1.93 Å, 1 Nb at 1.96 Å, 2 Cr at 2.03 Å
O ×4 at 0.7570 0.2802 0.8405; neighbours 1 Li at 1.97 Å, 1 Ti at 1.99 Å, 1 Cr at 2.01 Å, 1 Nb at 2.09 Å
O ×2 at 0.8289 0.5000 0.6075; neighbours 1 Ti at 1.94 Å, 1 Li at 1.96 Å, 2 Cr at 1.97 Å
O ×4 at 0.9164 0.2496 0.0928; neighbours 1 Li at 1.94 Å, 1 Nb at 1.95 Å, 1 Cr at 2.05 Å, 1 Ti at 2.11 Å
O ×2 at 0.9797 0.5000 0.8410; neighbours 1 Li at 1.97 Å, 2 Cr at 1.99 Å, 1 Nb at 2.05 Å
Volume 285.8 Å³ per formula unit, formation energy -7329 kJ/mol

---

Li4Cr3Ti2Nb3O16
Space group Cm (No. 8), 56 atoms in the conventional cell
Cell: a = 10.258 Å, b = 5.885 Å, c = 9.710 Å, β = 90.13 °
Li ×2 at 0.8347 0.5000 0.9019; neighbours 4 O at 1.94–1.99 Å
Li ×2 at 0.9891 0.0000 0.9944; neighbours 4 O at 1.76–1.99 Å
Li ×2 at 0.9950 0.0000 0.4951; neighbours 4 O at 1.77–2.00 Å
Li ×2 at 0.6632 0.0000 0.3888; neighbours 4 O at 1.94–2.01 Å
Ti ×2 at 0.8321 0.5000 0.4843; neighbours 6 O at 1.99–2.13 Å
Ti ×2 at 0.6729 0.0000 0.9945; neighbours 6 O at 1.95–2.15 Å
Nb ×2 at 0.6637 0.5000 0.2162; neighbours 6 O at 1.98 Å
Nb ×4 at 0.5897 0.2265 0.7129; neighbours 6 O at 1.98–2.15 Å, 1 Nb at 2.67 Å
Cr ×4 at 0.9112 0.7453 0.2145; neighbours 6 O at 1.97–2.03 Å
Cr ×2 at 0.8395 0.0000 0.7138; neighbours 6 O at 1.93–2.02 Å
O ×4 at 0.9259 0.7524 0.6037; neighbours 1 Li at 1.93 Å, 1 Nb at 1.99 Å, 1 Cr at 2.01 Å, 1 Ti at 2.11 Å
O ×2 at 0.9736 0.5000 0.3379; neighbours 2 Cr at 1.98 Å, 1 Li at 2.01 Å, 1 Ti at 2.03 Å
O ×2 at 0.8266 0.5000 0.1055; neighbours 1 Li at 1.98 Å, 2 Cr at 1.99 Å, 1 Nb at 1.99 Å
O ×2 at 0.9942 0.0000 0.3133; neighbours 1 Li at 1.77 Å, 2 Cr at 1.97 Å, 1 Nb at 1.98 Å
O ×2 at 0.5019 0.5000 0.8136; neighbours 1 Li at 1.76 Å, 1 Cr at 1.93 Å, 2 Nb at 2.09 Å
O ×4 at 0.7537 0.7260 0.3336; neighbours 1 Li at 1.94 Å, 1 Nb at 1.98 Å, 1 Cr at 1.99 Å, 1 Ti at 2.13 Å
O ×2 at 0.8342 0.0000 0.1010; neighbours 1 Li at 1.90 Å, 1 Ti at 1.95 Å, 2 Cr at 2.02 Å
O ×2 at 0.6672 0.5000 0.5920; neighbours 1 Ti at 1.99 Å, 1 Li at 2.00 Å, 2 Nb at 2.15 Å
O ×4 at 0.7438 0.2218 0.8355; neighbours 1 Nb at 1.98 Å, 1 Li at 1.99 Å, 1 Cr at 2.02 Å, 1 Ti at 2.15 Å
O ×2 at 0.6865 0.0000 0.5892; neighbours 1 Li at 1.96 Å, 1 Cr at 1.98 Å, 2 Nb at 2.05 Å
O ×4 at 0.5786 0.2597 0.1035; neighbours 1 Nb at 1.99 Å, 1 Li at 1.99 Å, 1 Cr at 2.03 Å, 1 Ti at 2.10 Å
O ×2 at 0.5192 0.0000 0.8588; neighbours 1 Li at 1.94 Å, 1 Ti at 2.05 Å, 2 Nb at 2.08 Å
Volume 293.1 Å³ per formula unit, formation energy -7116 kJ/mol